Crystal structure (calculated, ±3 kJ/mol per atom)

### TlPd5Se
Space group P4/mmm (No. 123), 7 atoms in the conventional cell
Cell: a = 4.030 Å, c = 7.019 Å
Tl ×1 at 0.5000 0.5000 0.0000; neighbours 12 Pd at 2.84 Å
Pd ×4 at 0.0000 0.5000 0.2858; neighbours 2 Se at 2.51 Å, 2 Tl at 2.84 Å, 2 Pd at 2.84 Å
Pd ×1 at 0.0000 0.0000 0.0000; neighbours 8 Pd at 2.84 Å, 4 Tl at 2.85 Å
Se ×1 at 0.0000 0.0000 0.5000; neighbours 8 Pd at 2.51 Å
Volume 114.0 Å³ per formula unit, formation energy -212 kJ/mol